Relaxed crystal structures (calculated, ±0.03 eV per atom)

Fe3O4
Space group Cmc2_1 (No. 36), 28 atoms in the conventional cell
Cell: a = 2.861 Å, b = 9.567 Å, c = 9.801 Å
Fe ×4 at 0.5000 0.3751 0.7493; neighbours 6 O at 2.07–2.18 Å
Fe ×4 at 0.0000 0.6289 0.5757; neighbours 6 O at 1.95–2.09 Å
Fe ×4 at 0.0000 0.6298 0.9241; neighbours 6 O at 1.95–2.09 Å
O ×4 at 0.0000 0.7261 0.3847; neighbours 5 Fe at 2.02–2.18 Å
O ×4 at 0.0000 0.7272 0.1152; neighbours 5 Fe at 2.02–2.18 Å
O ×4 at 0.0000 0.4690 0.2503; neighbours 4 Fe at 1.95–2.07 Å
O ×4 at 0.5000 0.5009 0.0008; neighbours 4 Fe at 2.03 Å
Volume 67.1 Å³ per formula unit, formation energy -11.12 eV per formula unit

---

FeO
Space group P6_3mc (No. 186), 8 atoms in the conventional cell
Cell: a = 3.296 Å, c = 10.495 Å
Fe ×2 at 0.6667 0.3333 0.4716; neighbours 4 O at 1.99–2.02 Å
Fe ×2 at 0.0000 0.0000 0.7211; neighbours 4 O at 2.00–2.02 Å
O ×2 at 0.6667 0.3333 0.2790; neighbours 4 Fe at 2.00–2.02 Å
O ×2 at 0.0000 0.0000 0.0283; neighbours 4 Fe at 1.99–2.02 Å
Volume 24.7 Å³ per formula unit, formation energy -2.56 eV per formula unit
Same arrangement of atoms: SiC, MgO, ZnS, GaN

---

Fe23O32
Space group R32 (No. 155), 165 atoms in the conventional cell
Cell: a = 11.854 Å, c = 14.381 Å
Fe ×18 at 0.8341 0.6707 0.2882; neighbours 4 O at 1.85–1.91 Å
Fe ×18 at 0.4974 0.7495 0.5094; neighbours 6 O at 1.94–2.10 Å
Fe ×9 at 0.3333 0.1687 0.6667; neighbours 6 O at 1.99–2.04 Å
Fe ×9 at 0.2497 0.2497 0.5000; neighbours 6 O at 2.07 Å
Fe ×9 at 0.2483 0.0000 0.5000; neighbours 6 O at 2.02–2.04 Å
Fe ×6 at 0.0000 0.0000 0.6283; neighbours 4 O at 1.90 Å
O ×18 at 0.5900 0.6805 0.4198; neighbours 4 Fe at 1.91–2.10 Å
O ×18 at 0.9147 0.0856 0.0942; neighbours 3 Fe at 1.85–1.95 Å
O ×18 at 0.4145 0.3225 0.5822; neighbours 4 Fe at 1.90–2.10 Å
O ×6 at 0.0000 0.0000 0.7603; neighbours 4 Fe at 1.90–2.06 Å
O ×18 at 0.1734 0.0840 0.5827; neighbours 4 Fe at 1.90–2.08 Å
O ×18 at 0.3335 0.1643 0.4207; neighbours 4 Fe at 1.91–2.08 Å
Volume 583.4 Å³ per formula unit, formation energy -92.19 eV per formula unit

---

FeO3
Space group C2/m (No. 12), 16 atoms in the conventional cell
Cell: a = 15.216 Å, b = 2.738 Å, c = 5.408 Å, β = 95.26 °
Fe ×4 at 0.8100 0.0000 0.8459; neighbours 5 O at 1.79–2.05 Å
O ×4 at 0.8245 0.5000 0.6389; neighbours 2 Fe at 1.79 Å
O ×4 at 0.6798 0.0000 0.9159; neighbours 3 Fe at 1.88–2.05 Å
O ×4 at 0.9903 0.0000 0.3902; neighbours 1 O at 1.20 Å
Volume 56.1 Å³ per formula unit, formation energy -3.01 eV per formula unit